# Relaxed crystal structure (calculated, from a machine-learned potential, ±5 kJ/mol per atom)

Sm3Rh4Ge13
Space group Pm-3n (No. 223), 40 atoms in the conventional cell
Cell: a = 8.945 Å
Sm ×6 at 0.5000 0.0000 0.2500; neighbours 12 Ge at 3.11–3.20 Å, 4 Rh at 3.16 Å, 2 Sm at 4.47 Å
Ge ×2 at 0.0000 0.0000 0.0000
Ge ×24 at 0.3076 0.8528 0.0000; neighbours 2 Rh at 2.47 Å, 1 Ge at 2.63 Å, 3 Sm at 3.11–3.20 Å
Rh ×8 at 0.2500 0.7500 0.2500; neighbours 6 Ge at 2.47 Å, 3 Sm at 3.16 Å
Volume 357.9 Å³ per formula unit, formation energy −1144 kJ/mol
Same arrangement of atoms: Y3Ir4Ge13, Tb3Ir4Ge13, Gd3Os4Ge13, Er3Ru4Ge13

---

# Relaxed crystal structures

SrRh2Ge2
Space group I4/mmm (No. 139), 10 atoms in the conventional cell
Cell: a = 4.177 Å, c = 10.648 Å
Sr ×2 at 0.0000 0.0000 0.0000; neighbours 10 Ge at 3.27–3.93 Å, 8 Rh at 3.38 Å, 4 Sr at 4.18 Å
Ge ×4 at 0.5000 0.5000 0.1314; neighbours 4 Rh at 2.44 Å, 1 Ge at 2.80 Å, 5 Sr at 3.27–3.93 Å
Rh ×4 at 0.5000 0.0000 0.2500; neighbours 4 Ge at 2.44 Å, 4 Rh at 2.95 Å, 4 Sr at 3.38 Å
Volume 92.9 Å³ per formula unit, formation energy -388 kJ/mol
Same arrangement of atoms: YbCo2Si2, EuCo2Si2, UFe2P2, BaRu2Sb2

TaRhGe
Space group Pnma (No. 62), 12 atoms in the conventional cell
Cell: a = 6.408 Å, b = 3.817 Å, c = 7.390 Å
Ta ×4 at 0.5273 0.7500 0.1780; neighbours 5 Ge at 2.68–2.76 Å, 6 Rh at 2.92–3.03 Å, 6 Ta at 3.27–3.82 Å
Ge ×4 at 0.2393 0.2500 0.1239; neighbours 4 Rh at 2.43–2.50 Å, 5 Ta at 2.68–2.76 Å
Rh ×4 at 0.8562 0.2500 0.0628; neighbours 4 Ge at 2.43–2.50 Å, 2 Rh at 2.81 Å, 6 Ta at 2.92–3.03 Å
Volume 45.2 Å³ per formula unit, formation energy -188 kJ/mol